Crystal structure (computed, from a machine-learned potential, ±0.7 kcal/mol per atom)

CoSb2O7
Space group P2_1/c (No. 14), 80 atoms in the conventional cell
Cell: a = 7.614 Å, b = 14.496 Å, c = 10.491 Å, β = 111.04 °
Co ×4; neighbours 6 O at 1.73–2.13 Å
Co ×4; neighbours 6 O at 1.77–2.08 Å
Sb ×4; neighbours 5 O at 1.87–2.15 Å
Sb ×4; neighbours 6 O at 1.92–2.07 Å
Sb ×4; neighbours 6 O at 1.95–2.07 Å
Sb ×4; neighbours 6 O at 1.94–2.24 Å
O ×4; neighbours 2 Sb at 1.87–2.05 Å
O ×4; neighbours 2 Sb at 1.95–2.24 Å, 1 Co at 1.98 Å
O ×4; neighbours 1 Co at 1.78 Å, 1 Sb at 1.93 Å
O ×4; neighbours 2 Sb at 1.96–2.01 Å, 1 Co at 2.06 Å
O ×4; neighbours 1 Co at 1.77 Å, 1 Sb at 1.97 Å
O ×4; neighbours 1 Sb at 1.94 Å, 2 Co at 2.03–2.08 Å
O ×4; neighbours 1 Co at 1.73 Å, 1 Sb at 1.96 Å
O ×4; neighbours 1 Sb at 1.92 Å
O ×4; neighbours 2 Sb at 1.94–2.07 Å
O ×4; neighbours 2 Sb at 1.95 Å
O ×4; neighbours 2 Sb at 2.01–2.15 Å, 2 Co at 2.08–2.13 Å
O ×4; neighbours 2 Sb at 1.93–2.07 Å, 1 Co at 2.09 Å
O ×4; neighbours 2 Sb at 1.96–2.04 Å, 1 Co at 2.00 Å
O ×4; neighbours 2 Sb at 1.95–2.02 Å, 1 Co at 2.02 Å
Volume 135.1 Å³ per formula unit, formation energy −245 kcal/mol